E2Ni12P5 in P2_1/m (No. 11): E = La, Ce, Pr, Nd and Eu (calculated, ±0.05 eV/atom)

- La2Ni12P5: a 10.905 Å, b 3.676 Å, c 13.139 Å, β 107.9 °, shortest distance from E 2.99 Å, energy of formation -0.730 eV/atom
- Ce2Ni12P5: a 10.792 Å, b 3.657 Å, c 13.095 Å, β 108.0 °, shortest distance from E 2.94 Å, energy of formation -0.752 eV/atom
- Pr2Ni12P5: a 10.816 Å, b 3.653 Å, c 13.094 Å, β 108.0 °, shortest distance from E 2.96 Å, energy of formation -0.734 eV/atom
- Nd2Ni12P5: a 10.792 Å, b 3.647 Å, c 13.082 Å, β 108.0 °, shortest distance from E 2.94 Å, energy of formation -0.733 eV/atom
- Eu2Ni12P5: a 10.813 Å, b 3.635 Å, c 13.149 Å, β 108.0 °, shortest distance from E 2.93 Å, energy of formation -0.651 eV/atom

---

Crystal structures of Li4NiP6O18 (±19 kJ/mol)

A) P1, 355.5 Å³ per formula unit, relative energy 84.4 kJ/mol
   Li: 4 to 5 O at 1.90–2.44 Å
   Ni: 5 O at 1.99–2.04 Å
   P: 4 O at 1.46–1.62 Å
   O: 1 to 2 P at 1.46–1.62 Å, 0 to 1 Ni at 1.99–2.04 Å, 0 to 3 Li at 1.90–2.44 Å
B) C2/c, 316.4 Å³ per formula unit, relative energy 0.0 kJ/mol
   Li: 4 O at 1.89–2.08 Å
   Ni: 6 O at 2.03–2.12 Å
   P: 4 O at 1.47–1.61 Å
   O: 1 to 2 P at 1.47–1.61 Å, 0 to 2 Li at 1.89–2.08 Å, 0 to 1 Ni at 2.03–2.12 Å

---

Crystal structures of LiNiP5O15 (±7 meV/atom)

a) Pc, 285.8 Å³ per formula unit, energy above the lowest 0 meV/atom
   Li: 3 O at 1.94–1.98 Å
   Ni: 6 O at 1.97–2.27 Å
   P: 4 O at 1.44–1.63 Å
   O: 1 to 2 P at 1.44–1.63 Å, 0 to 1 Li at 1.94–1.98 Å, 0 to 1 Ni at 1.97–2.27 Å, 0 to 1 O at 1.46 Å

b) P2_1/c, 274.5 Å³ per formula unit, energy above the lowest 16 meV/atom
   Li: 5 O at 1.87–2.46 Å
   Ni: 6 O at 1.86–2.06 Å
   P: 4 O at 1.45–1.62 Å
   O: 1 to 2 P at 1.45–1.62 Å, 0 to 1 Ni at 1.86–2.06 Å, 0 to 1 Li at 1.87–2.46 Å

---

Crystal structures of Ni2PO5

1) Imma, 82.1 Å³ per formula unit, relative energy 0 meV/atom
   Ni: 6 O at 1.90–2.00 Å
   Ni: 6 O at 1.99–2.06 Å
   P: 4 O at 1.52–1.54 Å
   O: 1 P at 1.52 Å, 2 Ni at 1.99 Å
   O: 1 P at 1.54 Å, 2 Ni at 2.00 Å
   O: 4 Ni at 1.90–2.06 Å

2) Pnma, 80.4 Å³ per formula unit, relative energy 13 meV/atom
   Ni: 6 O at 2.03–2.06 Å
   Ni: 6 O at 1.87–2.24 Å
   P: 4 O at 1.49–1.56 Å
   O: 1 P at 1.49 Å, 1 Ni at 1.94 Å
   O: 4 Ni at 1.87–2.04 Å
   O: 1 P at 1.54 Å, 2 Ni at 1.91–2.03 Å
   O: 1 P at 1.56 Å, 3 Ni at 2.06–2.24 Å

---

Crystal structures of Li5Ni2P3O12 (±14 kJ/mol)

1) P-1, 226.0 Å³ per formula unit, energy above the lowest 12.7 kJ/mol; a = 8.163 Å, b = 8.176 Å, c = 9.105 Å, α = 89.9 °, β = 63.5 °, γ = 60.1 °
   Li: 4 to 5 O at 1.85–2.24 Å
   Ni: 6 O at 2.01–2.14 Å
   P: 4 O at 1.51–1.55 Å
   O: 1 P at 1.51–1.55 Å, 1 to 2 Li at 1.85–2.24 Å, 1 Ni at 2.01–2.14 Å

2) P2_1, 220.0 Å³ per formula unit, energy above the lowest 0.0 kJ/mol; a = 8.445 Å, b = 8.647 Å, c = 12.049 Å, β = 90.7 °
   Li: 4 to 5 O at 1.79–2.45 Å
   Ni: 6 O at 1.98–2.23 Å
   P: 4 O at 1.50–1.56 Å
   O: 1 P at 1.50–1.56 Å, 1 to 2 Li at 1.79–2.45 Å, 1 Ni at 1.98–2.23 Å

---

Crystal structures of LiNi4P3O12 (±7 meV/atom)

1) P2_1/c, 240.6 Å³ per formula unit, relative energy 106 meV/atom; a = 7.345 Å, b = 12.912 Å, c = 10.150 Å, β = 90.9 °
   Li: 4 O at 1.93–2.35 Å
   Ni: 4 to 5 O at 1.90–2.35 Å
   P: 4 O at 1.49–1.57 Å
   O: 1 P at 1.49–1.57 Å, 1 to 2 Ni at 1.90–2.35 Å, 0 to 1 Li at 1.93–2.35 Å

2) P2_1/c, 231.1 Å³ per formula unit, relative energy 34 meV/atom; a = 6.099 Å, b = 16.099 Å, c = 11.187 Å, β = 122.7 °
   Li: 3 O at 1.91–1.96 Å
   Ni: 5 to 6 O at 1.93–2.32 Å
   P: 4 O at 1.50–1.60 Å
   O: 1 P at 1.50–1.60 Å, 1 to 3 Ni at 1.93–2.32 Å, 0 to 1 Li at 1.91–1.96 Å

3) I-42d, 193.5 Å³ per formula unit, relative energy 0 meV/atom; a = 6.527 Å, c = 18.174 Å
   Li: 4 O at 2.14 Å
   Ni: 6 O at 1.98–2.14 Å
   P: 4 O at 1.53–1.56 Å
   O: 1 P at 1.53–1.56 Å, 2 Ni at 1.98–2.14 Å, 0 to 1 Li at 2.14 Å